Relaxed crystal structures (calculated, ±0.05 eV/atom)

### AlMo4S8
Space group R3m (No. 160), 39 atoms in the conventional cell
Cell: a = 6.896 Å, c = 16.594 Å
Al ×3 at 0.3333 0.6667 0.6683; neighbours 4 S at 2.25 Å
Mo ×3 at 0.3333 0.6667 0.2662; neighbours 6 S at 2.35–2.60 Å, 3 Mo at 2.75 Å
Mo ×9 at 0.4718 0.5282 0.1335; neighbours 6 S at 2.33–2.59 Å, 3 Mo at 2.75–2.86 Å
S ×3 at 0.3333 0.6667 0.5325; neighbours 1 Al at 2.25 Å, 3 Mo at 2.57 Å
S ×9 at 0.4870 0.5130 0.3774; neighbours 1 Al at 2.26 Å, 3 Mo at 2.59 Å
S ×9 at 0.1524 0.3047 0.2107; neighbours 3 Mo at 2.34 Å
S ×3 at 0.3333 0.6667 0.0344; neighbours 3 Mo at 2.33 Å
Volume 227.8 Å³ per formula unit, formation energy -0.991 eV/atom
Same arrangement of atoms: GaMo4S8

---

### PbClF
Space group P4/nmm (No. 129), 6 atoms in the conventional cell, origin choice 2
Cell: a = 4.064 Å, c = 7.163 Å
Pb ×2 at 0.2500 0.2500 0.7941; neighbours 4 F at 2.51 Å, 5 Cl at 3.06–3.17 Å
Cl ×2 at 0.7500 0.7500 0.6486; neighbours 5 Pb at 3.06–3.17 Å
F ×2 at 0.7500 0.2500 0.0000; neighbours 4 Pb at 2.51 Å
Volume 59.2 Å³ per formula unit, formation energy -1.839 eV/atom
Same arrangement of atoms: EuClF, LiBeAs, SrClF, NpSO

---

### LiCrPO4
Space group Pnma (No. 62), 28 atoms in the conventional cell
Cell: a = 9.114 Å, b = 6.292 Å, c = 4.970 Å
Li ×4 at 0.6640 0.2500 0.4678; neighbours 4 O at 1.96–2.17 Å
Cr ×4 at 0.5000 0.5000 0.0000; neighbours 6 O at 2.01–2.40 Å
P ×4 at 0.6836 0.7500 0.4641; neighbours 4 O at 1.52–1.58 Å
O ×4 at 0.6515 0.7500 0.7649; neighbours 1 P at 1.52 Å, 1 Li at 1.96 Å, 2 Cr at 2.40 Å
O ×8 at 0.6210 0.5500 0.3326; neighbours 1 P at 1.53 Å, 1 Cr at 2.01 Å, 1 Li at 2.04 Å
O ×4 at 0.6463 0.2500 0.9043; neighbours 1 P at 1.58 Å, 2 Cr at 2.12 Å, 1 Li at 2.17 Å
Volume 71.2 Å³ per formula unit, formation energy -2.451 eV/atom

---

### Li3CoSiO5
Space group Pna2_1 (No. 33), 40 atoms in the conventional cell
Cell: a = 5.395 Å, b = 15.455 Å, c = 4.832 Å
Li ×4 at 0.1618 0.5903 0.9989; neighbours 4 O at 1.90–2.03 Å
Li ×4 at 0.8360 0.9950 0.5039; neighbours 4 O at 1.94–2.05 Å
Li ×4 at 0.8234 0.8049 0.5096; neighbours 4 O at 1.88–2.03 Å
Co ×4 at 0.6668 0.7006 0.0032; neighbours 4 O at 1.81–1.90 Å
Si ×4 at 0.6663 0.0985 0.0058; neighbours 4 O at 1.60–1.68 Å
O ×4 at 0.8412 0.7979 0.0906; neighbours 2 Co at 1.81–1.82 Å, 2 Li at 2.03 Å
O ×4 at 0.8819 0.3983 0.1036; neighbours 1 Si at 1.61 Å, 3 Li at 1.88–1.96 Å
O ×4 at 0.8171 0.0150 0.1053; neighbours 1 Si at 1.60 Å, 3 Li at 1.90–1.95 Å
O ×4 at 0.8131 0.1883 0.1120; neighbours 1 Si at 1.68 Å, 1 Co at 1.90 Å, 2 Li at 2.01–2.03 Å
O ×4 at 0.8230 0.6050 0.1622; neighbours 1 Si at 1.66 Å, 1 Co at 1.87 Å, 2 Li at 2.00–2.05 Å
Volume 100.7 Å³ per formula unit, formation energy -2.349 eV/atom

---

### Li2Cu3F7
Space group Pmc2_1 (No. 26), 24 atoms in the conventional cell
Cell: a = 2.897 Å, b = 11.483 Å, c = 9.495 Å
Li ×2 at 0.0000 0.9726 0.7170; neighbours 5 F at 1.83–2.25 Å
Li ×2 at 0.0000 0.3728 0.7326; neighbours 5 F at 1.91–2.03 Å
Cu ×2 at 0.5000 0.1729 0.5024; neighbours 5 F at 1.92–2.11 Å
Cu ×2 at 0.5000 0.5678 0.5185; neighbours 2 F at 1.80–1.83 Å
Cu ×2 at 0.5000 0.1502 0.9692; neighbours 6 F at 1.92–2.28 Å
F ×2 at 0.0000 0.8063 0.5913; neighbours 2 Cu at 1.92 Å, 1 Li at 2.25 Å
F ×2 at 0.0000 0.2446 0.6021; neighbours 2 Cu at 1.92 Å, 1 Li at 1.92 Å
F ×2 at 0.5000 0.4611 0.6576; neighbours 1 Cu at 1.80 Å, 2 Li at 1.91 Å
F ×2 at 0.5000 0.0117 0.6087; neighbours 2 Li at 1.83 Å, 2 Cu at 2.11–2.28 Å
F ×2 at 0.5000 0.3285 0.8725; neighbours 2 Cu at 1.83–2.24 Å, 2 Li at 2.03 Å
F ×2 at 0.0000 0.1002 0.8502; neighbours 2 Cu at 1.93 Å, 1 Li at 1.94 Å
F ×2 at 0.0000 0.8677 0.8779; neighbours 2 Cu at 1.93 Å, 1 Li at 1.95 Å
Volume 157.9 Å³ per formula unit, formation energy -2.150 eV/atom

---

### RbSrMg6
Space group Pm (No. 6), 16 atoms in the conventional cell
Cell: a = 6.751 Å, b = 5.032 Å, c = 15.389 Å, β = 92.25 °
Rb ×1 at 0.4924 0.0000 0.5381; neighbours 11 Mg at 3.74–4.28 Å, 4 Sr at 4.31–4.47 Å, 2 Rb at 5.03 Å
Rb ×1 at 0.9943 0.0000 0.0381; neighbours 11 Mg at 3.73–4.27 Å, 4 Sr at 4.32–4.46 Å, 2 Rb at 5.03 Å
Sr ×1 at 0.5000 0.5000 0.9568; neighbours 11 Mg at 3.65–4.19 Å, 4 Rb at 4.32–4.46 Å
Sr ×1 at 0.9998 0.5000 0.4572; neighbours 11 Mg at 3.65–4.16 Å, 4 Rb at 4.31–4.47 Å
Mg ×1 at 0.2504 0.0000 0.8195; neighbours 6 Mg at 3.06–3.14 Å, 2 Sr at 3.65 Å, 1 Rb at 3.84 Å
Mg ×1 at 0.7129 0.0000 0.8029; neighbours 6 Mg at 3.14–3.21 Å, 2 Sr at 3.78 Å, 2 Rb at 4.02–4.28 Å
Mg ×1 at 0.0074 0.0000 0.6478; neighbours 6 Mg at 3.06–3.22 Å, 2 Rb at 3.74–3.80 Å, 2 Sr at 3.86 Å
Mg ×1 at 0.7553 0.5000 0.6813; neighbours 6 Mg at 3.00–3.21 Å, 2 Rb at 3.75 Å, 1 Sr at 3.88 Å
Mg ×1 at 0.2836 0.5000 0.7019; neighbours 6 Mg at 3.09–3.22 Å, 2 Rb at 3.87 Å, 2 Sr at 4.13–4.16 Å
Mg ×1 at 0.9909 0.5000 0.8510; neighbours 6 Mg at 3.00–3.21 Å, 2 Sr at 3.74 Å, 2 Rb at 3.82 Å
Mg ×1 at 0.7507 0.0000 0.3204; neighbours 6 Mg at 3.06–3.14 Å, 2 Sr at 3.65 Å, 1 Rb at 3.84 Å
Mg ×1 at 0.2129 0.0000 0.3022; neighbours 6 Mg at 3.14–3.21 Å, 2 Sr at 3.79 Å, 2 Rb at 4.02–4.27 Å
Mg ×1 at 0.5107 0.0000 0.1479; neighbours 6 Mg at 3.06–3.23 Å, 2 Rb at 3.73–3.81 Å, 2 Sr at 3.87 Å
Mg ×1 at 0.2594 0.5000 0.1807; neighbours 6 Mg at 3.00–3.21 Å, 2 Rb at 3.75 Å, 1 Sr at 3.87 Å
Mg ×1 at 0.7882 0.5000 0.2031; neighbours 6 Mg at 3.09–3.23 Å, 2 Rb at 3.87 Å, 2 Sr at 4.11–4.19 Å
Mg ×1 at 0.4911 0.5000 0.3510; neighbours 6 Mg at 3.00–3.21 Å, 2 Sr at 3.74 Å, 2 Rb at 3.82 Å
Volume 261.2 Å³ per formula unit, formation energy 0.117 eV/atom

---

Crystal structures of Ca4Al6MoO16 (±7 meV/atom)

A) I-4, 400.8 Å³ per formula unit, relative energy 8 meV/atom; a = 9.221 Å, c = 9.427 Å
   Ca: 7 O at 2.33–3.12 Å
   Al: 4 O at 1.72–1.76 Å
   Mo: 4 O at 1.76 Å
   O: 0 to 2 Al at 1.72–1.76 Å, 1 to 2 Ca at 2.33–3.12 Å, 0 to 1 Mo at 1.76 Å

B) Aea2, 393.9 Å³ per formula unit, relative energy 0 meV/atom; a = 26.049 Å, b = 13.032 Å, c = 9.283 Å
   Ca: 6 to 7 O at 2.30–2.99 Å
   Al: 4 O at 1.71–1.77 Å
   Mo: 4 O at 1.75–1.78 Å
   O: 0 to 2 Al at 1.71–1.77 Å, 1 to 2 Ca at 2.30–2.99 Å, 0 to 1 Mo at 1.75–1.78 Å

---

MMo3B7 in Pnma (No. 62): M = Tb, Dy, Ho, Er and Tm (±0.05 eV/atom)

compound,a (Å),b (Å),c (Å),volume per formula unit (Å³),formation energy (eV/atom)
TbMo3B7,10.997,3.092,12.846,109.2,-0.555
DyMo3B7,10.993,3.088,12.820,108.8,-0.561
HoMo3B7,10.992,3.086,12.794,108.5,-0.563
ErMo3B7,10.990,3.083,12.771,108.2,-0.564
TmMo3B7,10.986,3.080,12.760,107.9,-0.560

---

Crystal structures of MoB4 (±3 kJ/mol)

a) Cm, 40.2 Å³ per formula unit, relative energy 12.7 kJ/mol; a = 9.661 Å, b = 5.089 Å, c = 6.539 Å, β = 90.2 °
   B: 4 B at 1.71–1.89 Å, 2 to 4 Mo at 2.29–2.86 Å
   Mo: 14 B at 2.29–2.86 Å, 3 to 5 Mo at 2.85–3.57 Å

b) P6/mmm, 45.3 Å³ per formula unit, relative energy 0.0 kJ/mol; a = 5.429 Å, c = 5.325 Å
   B: 3 B at 1.78–1.82 Å, 3 Mo at 2.18–2.32 Å
   Mo: 12 B at 2.18–2.32 Å, 0 to 3 Mo at 3.13 Å

---

Crystal structures of MoB (±0.3 kcal/mol)

1) I4_1/amd, 20.5 Å³ per formula unit, energy above the lowest 0.0 kcal/mol; a = 3.110 Å, c = 16.956 Å; origin choice 2
   B (0.500, 0.250, 0.470): 2 B at 1.87 Å, 7 Mo at 2.31–2.50 Å
   Mo (0.500, 0.250, 0.322): 7 B at 2.31–2.50 Å, 10 Mo at 2.84–3.11 Å

2) Cmcm, 20.5 Å³ per formula unit, energy above the lowest 0.1 kcal/mol; a = 3.150 Å, b = 8.480 Å, c = 3.069 Å
   B (0.000, 0.439, 0.750): 2 B at 1.85 Å, 7 Mo at 2.31–2.50 Å
   Mo (0.000, 0.145, 0.750): 7 B at 2.31–2.50 Å, 10 Mo at 2.83–3.15 Å

---

Relaxed crystal structure (±5 kJ/mol per atom)

TiMoB4
Space group P6/mmm (No. 191), 6 atoms in the conventional cell
Cell: a = 3.038 Å, c = 6.428 Å
Ti ×1 at 0.0000 0.0000 0.5000; neighbours 12 B at 2.35 Å, 6 Ti at 3.04 Å, 2 Mo at 3.21 Å
B ×4 at 0.3333 0.6667 0.7441; neighbours 3 B at 1.75 Å, 3 Ti at 2.35 Å, 3 Mo at 2.40 Å
Mo ×1 at 0.0000 0.0000 0.0000; neighbours 12 B at 2.40 Å, 6 Mo at 3.04 Å, 2 Ti at 3.21 Å
Volume 51.4 Å³ per formula unit, formation energy -395 kJ/mol